# Crystal structures (calculated, ±0.05 eV per atom)

DyAgSn
Space group P6_3mc (No. 186), 6 atoms in the conventional cell
Cell: a = 4.657 Å, c = 7.316 Å
Dy ×2 at 0.0000 0.0000 0.7273; neighbours 6 Ag at 3.04–3.50 Å, 6 Sn at 3.13–3.38 Å, 8 Dy at 3.66–4.66 Å
Ag ×2 at 0.6667 0.3333 0.5345; neighbours 4 Sn at 2.76–3.01 Å, 6 Dy at 3.04–3.50 Å
Sn ×2 at 0.3333 0.6667 0.4463; neighbours 4 Ag at 2.76–3.01 Å, 6 Dy at 3.13–3.38 Å
Volume 68.7 Å³ per formula unit, formation energy -2.08 eV per formula unit
Same arrangement of atoms: PrAgPb, NdCuSn, TmAgSn, EuHgPb

---

DyAgTe2
Space group P-42_1m (No. 113), 8 atoms in the conventional cell
Cell: a = 7.066 Å, c = 4.599 Å
Dy ×2 at 0.5000 0.0000 0.8024; neighbours 6 Te at 3.00–3.11 Å, 4 Ag at 3.65 Å, 2 Dy at 4.60 Å
Ag ×2 at 0.0000 0.0000 0.0000; neighbours 4 Te at 2.87 Å, 4 Dy at 3.65 Å
Te ×4 at 0.2028 0.2972 0.7097; neighbours 2 Ag at 2.87 Å, 3 Dy at 3.00–3.11 Å
Volume 114.8 Å³ per formula unit, formation energy -4.38 eV per formula unit
Same arrangement of atoms: ErAgTe2, HoAgTe2, YAgTe2

---

DyTmAg2
Space group Fm-3m (No. 225), 16 atoms in the conventional cell
Cell: a = 7.146 Å
Dy ×4 at 0.5000 0.5000 0.5000; neighbours 8 Ag at 3.09 Å, 6 Tm at 3.57 Å
Tm ×4 at 0.0000 0.5000 0.5000; neighbours 8 Ag at 3.09 Å, 6 Dy at 3.57 Å
Ag ×8 at 0.7500 0.7500 0.7500; neighbours 4 Dy at 3.09 Å, 4 Tm at 3.09 Å, 6 Ag at 3.57 Å
Volume 91.2 Å³ per formula unit, formation energy -1.18 eV per formula unit
Same arrangement of atoms: Ti2FeCo, MgIr2Ga, VOs2Si, Hf2IrCu

---

DyYAg2
Space group Fm-3m (No. 225), 16 atoms in the conventional cell
Cell: a = 7.197 Å
Dy ×4 at 0.5000 0.0000 0.0000; neighbours 8 Ag at 3.12 Å, 6 Y at 3.60 Å
Y ×4 at 0.5000 0.0000 0.5000; neighbours 8 Ag at 3.12 Å, 6 Dy at 3.60 Å
Ag ×8 at 0.7500 0.7500 0.2500; neighbours 4 Y at 3.12 Å, 4 Dy at 3.12 Å, 6 Ag at 3.60 Å
Volume 93.2 Å³ per formula unit, formation energy -1.14 eV per formula unit
Same arrangement of atoms: HfPd2Al, Sc2RuNi, Sc2CoCu, LiIrCd2


# Crystal structures (±0.05 eV/atom)

ErAg
Space group Pm-3m (No. 221), 2 atoms in the conventional cell
Cell: a = 3.562 Å
Er ×1 at 0.5000 0.5000 0.5000; neighbours 8 Ag at 3.09 Å, 6 Er at 3.56 Å
Ag ×1 at 0.0000 0.0000 0.0000; neighbours 8 Er at 3.09 Å, 6 Ag at 3.56 Å
Volume 45.2 Å³ per formula unit, formation energy -0.300 eV/atom
Same arrangement of atoms: TiAu, TiRe, LaV, OsAl

Er14Ag51
Space group P-6 (No. 174), 65 atoms in the conventional cell
Cell: a = 12.507 Å, c = 9.194 Å
Er ×3 at 0.4659 0.3268 0.0000; neighbours 14 Ag at 3.04–3.40 Å, 3 Er at 3.96–4.28 Å
Er ×3 at 0.5296 0.6701 0.0000; neighbours 14 Ag at 3.03–3.25 Å, 3 Er at 3.96–4.21 Å
Er ×3 at 0.1131 0.7295 0.5000; neighbours 15 Ag at 3.06–4.17 Å, 2 Er at 4.32–4.41 Å
Er ×3 at 0.8864 0.2862 0.5000; neighbours 16 Ag at 2.96–4.16 Å, 2 Er at 4.32–4.41 Å
Er ×2 at 0.0000 0.0000 0.1913; neighbours 15 Ag at 2.99–3.25 Å, 1 Er at 3.52 Å
Ag ×6 at 0.4900 0.3740 0.3467; neighbours 8 Ag at 2.75–3.52 Å, 4 Er at 3.14–3.23 Å
Ag ×6 at 0.5025 0.6177 0.3483; neighbours 8 Ag at 2.75–3.59 Å, 4 Er at 3.09–3.25 Å
Ag ×3 at 0.0564 0.8209 0.0000; neighbours 8 Ag at 2.67–2.89 Å, 4 Er at 3.17–3.21 Å
Ag ×3 at 0.9407 0.1811 0.0000; neighbours 8 Ag at 2.67–2.91 Å, 4 Er at 3.12–3.23 Å
Ag ×1 at 0.6667 0.3333 0.5000; neighbours 8 Ag at 2.79–2.87 Å, 3 Er at 3.09 Å
Ag ×1 at 0.3333 0.6667 0.5000; neighbours 8 Ag at 2.78–2.84 Å, 3 Er at 3.22 Å
Ag ×6 at 0.1033 0.6665 0.1670; neighbours 9 Ag at 2.75–3.61 Å, 4 Er at 3.04–3.15 Å
Ag ×6 at 0.8954 0.3372 0.1669; neighbours 9 Ag at 2.76–3.61 Å, 4 Er at 3.05–3.12 Å
Ag ×6 at 0.1942 0.9223 0.2576; neighbours 8 Ag at 2.74–2.98 Å, 4 Er at 3.06–3.34 Å
Ag ×6 at 0.8151 0.0747 0.2734; neighbours 8 Ag at 2.75–3.07 Å, 4 Er at 2.99–3.40 Å
Ag ×2 at 0.6667 0.3333 0.1965; neighbours 8 Ag at 2.79–3.61 Å, 6 Er at 3.06–4.16 Å
Ag ×2 at 0.3333 0.6667 0.1971; neighbours 8 Ag at 2.78–3.62 Å, 3 Er at 3.03 Å
Ag ×3 at 0.1282 0.0029 0.5000; neighbours 6 Ag at 2.74–2.91 Å, 5 Er at 2.96–4.17 Å
Volume 1245.5 Å³ per formula unit, formation energy -0.213 eV/atom